# Ternary oxides from PbO and oxides of the pnictogens (calculated, ±14 kJ/mol)

| element | reaction | energy per formula unit of product (kJ/mol) |
| --- | --- | --- |
| P | P2O5 + PbO = PbP2O6 | -211 |
| As | As2O5 + PbO = PbAs2O6 | -149 |
| Sb | Sb2O5 + PbO = PbSb2O6 | -141 |


# Ternary oxides from PbO and oxides of group 5 (±0.15 eV)

| element | reaction | energy per formula unit of product (eV) |
| --- | --- | --- |
| V | V2O5 + PbO -> PbV2O6 | -0.82 |
| Nb | Nb2O5 + PbO -> PbNb2O6 | -0.64 |
| Ta | Ta2O5 + PbO -> PbTa2O6 | -0.66 |